## Crystal structures (computed, ±0.03 eV/atom)

CsY2Cl7
Space group Pnma (No. 62), 40 atoms in the conventional cell
Cell: a = 13.066 Å, b = 6.928 Å, c = 12.601 Å
Cs ×4 at 0.5427 0.2500 0.3002; neighbours 12 Cl at 3.51–4.06 Å
Y ×4 at 0.7394 0.2500 0.9541; neighbours 7 Cl at 2.68–2.77 Å
Y ×4 at 0.7505 0.2500 0.6508; neighbours 7 Cl at 2.67–2.72 Å
Cl ×8 at 0.6782 0.0065 0.8009; neighbours 2 Y at 2.69–2.70 Å, 2 Cs at 3.62–4.06 Å
Cl ×8 at 0.6207 0.0091 0.0691; neighbours 2 Y at 2.67–2.70 Å, 1 Cs at 3.51 Å
Cl ×8 at 0.6303 0.0101 0.5354; neighbours 2 Y at 2.68–2.71 Å, 2 Cs at 3.56–3.59 Å
Cl ×4 at 0.8957 0.2500 0.8057; neighbours 2 Y at 2.72–2.77 Å, 2 Cs at 3.56 Å
Volume 285.1 Å³ per formula unit, formation energy -2.654 eV/atom

---

Cs2YbCl5
Space group Pnma (No. 62), 32 atoms in the conventional cell
Cell: a = 9.314 Å, b = 7.327 Å, c = 15.023 Å
Cs ×4 at 0.6676 0.7500 0.4161; neighbours 11 Cl at 3.51–4.36 Å
Cs ×4 at 0.9725 0.7500 0.7097; neighbours 10 Cl at 3.43–3.67 Å
Yb ×4 at 0.6810 0.7500 0.0664; neighbours 6 Cl at 2.52–2.68 Å
Cl ×4 at 0.5173 0.7500 0.2018; neighbours 1 Yb at 2.54 Å, 4 Cs at 3.51–3.71 Å
Cl ×8 at 0.8384 0.4930 0.1203; neighbours 1 Yb at 2.52 Å, 4 Cs at 3.55–3.65 Å
Cl ×4 at 0.7942 0.7500 0.9094; neighbours 1 Yb at 2.58 Å, 5 Cs at 3.43–4.36 Å
Cl ×4 at 0.5000 0.0000 0.0000; neighbours 2 Yb at 2.68 Å, 4 Cs at 3.65–3.81 Å
Volume 256.3 Å³ per formula unit, formation energy -2.468 eV/atom